# Solid-state reactions, energies at 0 K (calculated)

MgI2 + CdSe ⟶ MgSe + CdI2   0.14 ± 0.15 eV
3 MgBr2 + 2 GaN ⟶ Mg3N2 + 2 GaBr3   6.38 ± 0.4 eV
ScCl3 + LaI3 ⟶ ScI3 + LaCl3   0.49 ± 0.06 eV
2 AgF + ZnS ⟶ Ag2S + ZnF2   -1.99 ± 0.14 eV
K2Se + BaBr2 ⟶ 2 KBr + BaSe   -1.22 ± 0.18 eV
3 RbBr + ScI3 ⟶ 3 RbI + ScBr3   -0.46 ± 0.07 eV
K2Te + 2 AgF ⟶ 2 KF + Ag2Te   -4.33 ± 0.2 eV
3 AgI + AlBr3 ⟶ 3 AgBr + AlI3   1.03 ± 0.07 eV
4 ScF3 + 3 HfTe2 ⟶ 2 Sc2Te3 + 3 HfF4   2.76 ± 0.8 eV
Na2Te + ZnCl2 ⟶ 2 NaCl + ZnTe   -2.09 ± 0.18 eV

* * *

# Mixtures of solids and their lowest-energy products at 0 K

MgI2 + Tl: no products of lower energy found
SrTe + Er: no products of lower energy found
TaF5 + Au: no products of lower energy found
PtI4 + 2 CsI -> Cs2PtI6   -18 ± 1.5 kcal/mol
DyCl3 + Pd: no products of lower energy found
2 WO3 + Cd -> WO2 + CdWO4   -17 ± 4 kcal/mol
3 FeF2 + RhF3 -> Rh + 3 FeF3   -51 ± 6 kcal/mol
PbTe + BaTe: no products of lower energy found

* * *

# Solid-state reactions, energies at 0 K

3 MgI2 + Y2O3 = 3 MgO + 2 YI3   -11 ± 5 kcal/mol
3 CaS + Sc2Te3 = 3 CaTe + Sc2S3   -12 ± 8 kcal/mol

* * *

3 MgI2 + Ga2O3 = 3 MgO + 2 GaI3   -0.62 ± 0.2 eV
4 AlCl3 + 3 ZrI4 = 4 AlI3 + 3 ZrCl4   1.67 ± 0.2 eV
2 NaF + MgBr2 = 2 NaBr + MgF2   -1.79 ± 0.05 eV